Crystal structures (calculated, ±0.05 eV per atom)

CsGaH24S2O20
Space group Pa-3 (No. 205), 192 atoms in the conventional cell
Cell: a = 12.299 Å
Cs ×4 at 0.5000 0.5000 0.0000
Ga ×4 at 0.0000 0.0000 0.5000
H ×24 at 0.7210 0.0096 0.7313
H ×24 at 0.6817 0.1275 0.7221
H ×24 at 0.9778 0.2057 0.4365
H ×24 at 0.0230 0.2022 0.5607
S ×8 at 0.6720 0.3280 0.8280
O ×8 at 0.7414 0.2586 0.7586
O ×24 at 0.5624 0.2802 0.8363
O ×24 at 0.6579 0.0529 0.7109
O ×24 at 0.0005 0.1579 0.4981
Volume 465.1 Å³ per formula unit, formation energy -63.75 eV per formula unit
Same arrangement of atoms: CsAlH24S2O20

EuBr3
Space group Cmcm (No. 63), 16 atoms in the conventional cell
Cell: a = 4.015 Å, b = 12.718 Å, c = 9.027 Å
Eu ×4 at 0.5000 0.2423 0.2500
Br ×8 at 0.0000 0.3534 0.0660
Br ×4 at 0.0000 0.0840 0.2500
Volume 115.2 Å³ per formula unit, formation energy -7.61 eV per formula unit

DyAl3
Space group P6_3/mmc (No. 194), 8 atoms in the conventional cell
Cell: a = 6.196 Å, c = 4.610 Å
Dy ×2 at 0.6667 0.3333 0.2500
Al ×6 at 0.8514 0.1486 0.7500
Volume 76.6 Å³ per formula unit, formation energy -1.90 eV per formula unit
Same arrangement of atoms: TmGa3, NdAu3

MgMn6O11F
Space group P1 (No. 1), 19 atoms in the conventional cell
Cell: a = 4.937 Å, b = 5.462 Å, c = 7.344 Å, α = 81.84 °, β = 85.13 °, γ = 83.84 °
Mg ×1 at 0.0088 0.6636 0.8330
Mn ×1 at 0.5011 0.5075 0.0021
Mn ×1 at 0.5210 0.8525 0.6612
Mn ×1 at 0.4945 0.1683 0.3263
Mn ×1 at 0.9841 0.2952 0.6477
Mn ×1 at 0.9900 0.6712 0.3157
Mn ×1 at 0.0081 0.0369 0.0112
O ×1 at 0.8371 0.3726 0.4286
O ×1 at 0.8435 0.0226 0.7678
O ×1 at 0.8498 0.7230 0.0911
O ×1 at 0.6908 0.2090 0.0951
O ×1 at 0.6906 0.5323 0.7594
O ×1 at 0.6877 0.8645 0.4226
O ×1 at 0.3052 0.1339 0.5608
O ×1 at 0.3079 0.4789 0.2330
O ×1 at 0.3173 0.8154 0.8968
O ×1 at 0.1580 0.9664 0.2290
O ×1 at 0.1549 0.3108 0.8822
F ×1 at 0.1499 0.6255 0.5686
Volume 194.4 Å³ per formula unit, formation energy -38.37 eV per formula unit

CaTi2O4
Space group Cm (No. 8), 84 atoms in the conventional cell
Cell: a = 11.123 Å, b = 6.129 Å, c = 15.039 Å, β = 91.47 °
Ca ×2 at 0.1673 0.0000 0.9616
Ca ×2 at 0.3313 0.5000 0.6669
Ca ×2 at 0.1725 0.5000 0.8358
Ca ×2 at 0.1583 0.0000 0.3273
Ca ×2 at 0.4953 0.5000 0.4977
Ca ×2 at 0.3305 0.0000 0.1674
Ti ×4 at 0.4225 0.2295 0.8373
Ti ×2 at 0.4962 0.0000 0.6209
Ti ×2 at 0.0069 0.5000 0.0094
Ti ×4 at 0.2465 0.7754 0.4982
Ti ×2 at 0.3244 0.5000 0.2911
Ti ×4 at 0.0803 0.2781 0.1572
Ti ×2 at 0.1685 0.0000 0.7166
Ti ×2 at 0.0050 0.5000 0.3750
Ti ×2 at 0.3454 0.5000 0.0378
O ×4 at 0.0604 0.7222 0.9156
O ×2 at 0.4979 0.0000 0.7457
O ×2 at 0.3563 0.0000 0.9215
O ×4 at 0.4085 0.7677 0.5780
O ×2 at 0.0034 0.0000 0.7589
O ×2 at 0.3179 0.5000 0.4171
O ×4 at 0.2700 0.7663 0.7618
O ×2 at 0.3489 0.5000 0.9121
O ×2 at 0.1521 0.5000 0.5819
O ×4 at 0.2397 0.2716 0.2450
O ×2 at 0.3476 0.0000 0.4125
O ×4 at 0.0876 0.2650 0.4187
O ×2 at 0.1463 0.0000 0.1070
O ×2 at 0.1709 0.0000 0.5835
O ×2 at 0.4774 0.5000 0.2475
O ×2 at 0.1774 0.5000 0.0735
O ×4 at 0.4277 0.2436 0.0799
O ×2 at 0.0109 0.5000 0.2479
Volume 85.4 Å³ per formula unit, formation energy -21.46 eV per formula unit

SbTe
Space group P2/m (No. 10), 2 atoms in the conventional cell
Cell: a = 3.105 Å, b = 4.422 Å, c = 4.373 Å, β = 90.44 °
Sb ×1 at 0.0000 0.0000 0.0000
Te ×1 at 0.0000 0.5000 0.5000
Volume 60.0 Å³ per formula unit, formation energy 0.06 eV per formula unit